## MAl2Ga2 (I4/mmm), M = La, Ce, Pr, Nd and Yb (calculated, ±1.2 kcal/mol per atom)

compound: LaAl2Ga2, CeAl2Ga2, PrAl2Ga2, NdAl2Ga2, YbAl2Ga2
a (Å): 4.253, 4.193, 4.192, 4.181, 4.214
c (Å): 11.093, 11.138, 11.085, 11.060, 10.945
volume per formula unit (Å³): 100.3, 97.9, 97.4, 96.7, 97.2
formation energy (kcal/mol): -62, -60, -60, -59, -46


## Polymorphs of Ga3B (±7 meV/atom)

1) Cmmm, 62.8 Å³ per formula unit, energy above the lowest 0 meV/atom; a = 4.288 Å, b = 8.451 Å, c = 3.467 Å
   Ga (0.000, 0.165, 0.000): 2 B at 2.23 Å, 3 Ga at 2.58–2.79 Å
   Ga (0.000, 0.500, 0.500): 2 B at 2.14 Å
   B (0.500, 0.500, 0.500): 6 Ga at 2.14–2.23 Å
2) P6/mmm, 67.7 Å³ per formula unit, energy above the lowest 86 meV/atom; a = 7.380 Å, c = 2.871 Å
   Ga (0.398, 0.199, 0.500): 2 B at 2.24 Å, 6 Ga at 2.54–2.98 Å
   B (0.667, 0.333, 0.000): 6 Ga at 2.24 Å